Crystal structures (calculated, ±1.2 kcal/mol per atom)

### U2N2Se
Space group P-3m1 (No. 164), 5 atoms in the conventional cell
Cell: a = 3.851 Å, c = 6.880 Å
U ×2 at 0.6667 0.3333 0.7043; neighbours 4 N at 2.28 Å, 3 Se at 3.01 Å
Se ×1 at 0.0000 0.0000 0.0000; neighbours 6 U at 3.01 Å
N ×2 at 0.3333 0.6667 0.6268; neighbours 4 U at 2.28 Å
Volume 88.4 Å³ per formula unit, formation energy -201 kcal/mol
Same arrangement of atoms: Sm2SeO2, Cr2N2S, Pr2SO2, U2N2S

---

### Zr2N2Se
Space group P-3m1 (No. 164), 5 atoms in the conventional cell
Cell: a = 3.628 Å, c = 6.598 Å
Zr ×2 at 0.6667 0.3333 0.1972; neighbours 4 N at 2.14–2.17 Å, 3 Se at 2.89 Å
Se ×1 at 0.0000 0.0000 0.5000; neighbours 6 Zr at 2.89 Å
N ×2 at 0.6667 0.3333 0.8684; neighbours 4 Zr at 2.14–2.17 Å
Volume 75.2 Å³ per formula unit, formation energy -205 kcal/mol
Same arrangement of atoms: U2AsN2, Zr2N2S, Er2TeO2

---

### Si3N4
Space group P6_3/mmc (No. 194), 14 atoms in the conventional cell
Cell: a = 6.149 Å, c = 3.916 Å
Si ×6 at 0.8289 0.6579 0.7500; neighbours 5 N at 1.73–1.96 Å
N ×6 at 0.8429 0.6858 0.2500; neighbours 4 Si at 1.75–1.96 Å
N ×2 at 0.6667 0.3333 0.7500; neighbours 3 Si at 1.73 Å
Volume 64.1 Å³ per formula unit, formation energy -117 kcal/mol

---

### Si3N4
Space group I-43d (No. 220), 28 atoms in the conventional cell
Cell: a = 6.425 Å
Si ×12 at 0.7500 0.8750 0.5000; neighbours 4 N at 1.74 Å
N ×16 at 0.7808 0.2808 0.2192; neighbours 3 Si at 1.74 Å
Volume 66.3 Å³ per formula unit, formation energy -187 kcal/mol
Same arrangement of atoms: Cr3N4

---

### Si3N4
Space group P31c (No. 159), 28 atoms in the conventional cell
Cell: a = 7.733 Å, c = 5.604 Å
Si ×6 at 0.0821 0.5701 0.1959; neighbours 4 N at 1.73–1.74 Å
Si ×6 at 0.9140 0.1674 0.9890; neighbours 4 N at 1.72–1.73 Å
N ×6 at 0.3443 0.3896 0.4686; neighbours 3 Si at 1.73 Å
N ×2 at 0.0000 0.0000 0.9897; neighbours 3 Si at 1.73 Å
N ×6 at 0.9965 0.3151 0.7353; neighbours 3 Si at 1.72–1.74 Å
N ×2 at 0.6667 0.3333 0.6399; neighbours 3 Si at 1.73 Å
Volume 72.6 Å³ per formula unit, formation energy -201 kcal/mol
Same arrangement of atoms: Ge3N4, Ti3N4, C3N4, Cr3N4

---

### Si3N4
Space group P1 (No. 1), 105 atoms in the conventional cell
Cell: a = 9.971 Å, b = 10.458 Å, c = 10.852 Å, α = 89.36 °, β = 85.89 °, γ = 87.89 °
Si: neighbours 4 to 5 N at 1.60–2.07 Å, 0 to 2 Si at 2.40–2.62 Å
N: neighbours 2 to 4 Si at 1.60–2.07 Å
Volume 75.2 Å³ per formula unit, formation energy -136 kcal/mol

---

Crystal structures (±0.05 eV per atom)

### Si3N4
Space group P1 (No. 1), 105 atoms in the conventional cell
Cell: a = 9.927 Å, b = 10.605 Å, c = 11.344 Å, α = 90.45 °, β = 94.59 °, γ = 92.85 °
Si: neighbours 2 to 5 N at 1.60–2.07 Å, 0 to 2 Si at 2.21–2.66 Å
N: neighbours 0 to 4 Si at 1.60–2.07 Å, 0 to 2 N at 1.10–1.55 Å
Volume 79.3 Å³ per formula unit, formation energy -3.91 eV per formula unit

### Si3N4
Space group P1 (No. 1), 105 atoms in the conventional cell
Cell: a = 10.143 Å, b = 10.590 Å, c = 10.950 Å, α = 87.90 °, β = 87.61 °, γ = 89.26 °
Si: neighbours 2 to 5 N at 1.60–2.06 Å, 0 to 3 Si at 2.23–2.66 Å
N: neighbours 1 to 4 Si at 1.60–2.06 Å, 0 to 2 N at 1.27–1.49 Å
Volume 78.3 Å³ per formula unit, formation energy -3.94 eV per formula unit

### Si3N4
Space group P6_3/m (No. 176), 14 atoms in the conventional cell
Cell: a = 7.585 Å, c = 2.900 Å
Si ×6 at 0.2315 0.8254 0.7500; neighbours 4 N at 1.72 Å
N ×2 at 0.3333 0.6667 0.7500; neighbours 3 Si at 1.72 Å
N ×6 at 0.9695 0.6697 0.7500; neighbours 3 Si at 1.73 Å
Volume 72.2 Å³ per formula unit, formation energy -8.75 eV per formula unit

### Si3N4
Space group P1 (No. 1), 105 atoms in the conventional cell
Cell: a = 10.271 Å, b = 10.814 Å, c = 11.311 Å, α = 91.71 °, β = 91.46 °, γ = 91.02 °
Si: neighbours 1 to 4 N at 1.60–2.11 Å, 0 to 3 Si at 2.22–2.66 Å
N: neighbours 0 to 4 Si at 1.60–2.11 Å, 0 to 2 N at 1.10–1.59 Å
Volume 83.7 Å³ per formula unit, formation energy -3.14 eV per formula unit

### Si3N4
Space group Pnma (No. 62), 28 atoms in the conventional cell
Cell: a = 9.415 Å, b = 5.513 Å, c = 4.529 Å
Si ×4 at 0.4065 0.2500 0.0598; neighbours 4 N at 1.69–1.75 Å, 3 Si at 2.58–2.65 Å
Si ×4 at 0.7262 0.2500 0.9910; neighbours 6 N at 1.85–2.08 Å, 1 Si at 2.65 Å
Si ×4 at 0.0000 0.5000 0.0000; neighbours 6 N at 1.83–1.93 Å, 2 Si at 2.58 Å
N ×4 at 0.9086 0.2500 0.8123; neighbours 4 Si at 1.69–1.90 Å
N ×8 at 0.1635 0.5049 0.7443; neighbours 4 Si at 1.72–2.08 Å
N ×4 at 0.9291 0.7500 0.7420; neighbours 4 Si at 1.75–1.93 Å
Volume 58.8 Å³ per formula unit, formation energy -6.71 eV per formula unit

### Si3N2
Space group Pm-3m (No. 221), 20 atoms in the conventional cell
Cell: a = 6.639 Å
Si ×12 at 0.8215 0.8215 0.5000; neighbours 2 N at 1.74 Å, 2 Si at 2.37 Å
N ×8 at 0.7215 0.7215 0.2785; neighbours 3 Si at 1.74 Å
Volume 73.2 Å³ per formula unit, formation energy -2.78 eV per formula unit

### SnSi7N10
Space group Pc (No. 7), 36 atoms in the conventional cell
Cell: a = 6.788 Å, b = 6.750 Å, c = 9.661 Å, β = 106.32 °
Si ×2 at 0.5363 0.9756 0.8247; neighbours 4 N at 1.64–1.82 Å, 1 Si at 2.52 Å
Si ×2 at 0.3538 0.0255 0.0165; neighbours 4 N at 1.68–1.77 Å, 1 Si at 2.52 Å
Si ×2 at 0.1093 0.4032 0.0756; neighbours 4 N at 1.70–1.76 Å
Si ×2 at 0.6633 0.3635 0.9927; neighbours 4 N at 1.69–1.74 Å
Si ×2 at 0.8454 0.6211 0.8103; neighbours 4 N at 1.66–1.80 Å
Si ×2 at 0.2968 0.6171 0.8839; neighbours 4 N at 1.71–1.73 Å
Si ×2 at 0.4856 0.3682 0.6882; neighbours 4 N at 1.72 Å
Sn ×2 at 0.9979 0.0041 0.6686; neighbours 4 N at 2.23–2.86 Å
N ×2 at 0.7351 0.8370 0.8234; neighbours 2 Si at 1.64 Å, 1 Sn at 2.86 Å
N ×2 at 0.5556 0.1355 0.9697; neighbours 3 Si at 1.69–1.74 Å
N ×2 at 0.3091 0.8710 0.8621; neighbours 3 Si at 1.73–1.82 Å, 1 Sn at 2.56 Å
N ×2 at 0.1587 0.1658 0.0354; neighbours 2 Si at 1.68–1.70 Å, 1 Sn at 2.23 Å
N ×2 at 0.2891 0.5013 0.7254; neighbours 3 Si at 1.71–1.73 Å
N ×2 at 0.4374 0.1181 0.6700; neighbours 3 Si at 1.72–1.75 Å
N ×2 at 0.8882 0.3704 0.1343; neighbours 3 Si at 1.74–1.80 Å, 1 Sn at 2.63 Å
N ×2 at 0.0786 0.5736 0.9368; neighbours 3 Si at 1.72 Å
N ×2 at 0.7029 0.4140 0.8266; neighbours 3 Si at 1.72–1.73 Å
N ×2 at 0.4994 0.5397 0.0250; neighbours 3 Si at 1.72 Å
Volume 212.4 Å³ per formula unit, formation energy -18.36 eV per formula unit

### Sn5Si2N6
Space group C2/c (No. 15), 52 atoms in the conventional cell
Cell: a = 7.907 Å, b = 7.610 Å, c = 15.094 Å, β = 98.87 °
Si ×8 at 0.7657 0.8201 0.9296; neighbours 4 N at 1.71–1.77 Å, 1 Si at 2.42 Å
Sn ×4 at 0.5000 0.9608 0.7500; neighbours 2 N at 2.11 Å
Sn ×8 at 0.5894 0.7066 0.5493; neighbours 4 N at 2.24–2.74 Å
Sn ×8 at 0.1643 0.9825 0.8465; neighbours 3 N at 2.15–2.28 Å
N ×8 at 0.5931 0.7727 0.8481; neighbours 1 Si at 1.73 Å, 3 Sn at 2.11–2.33 Å
N ×8 at 0.3091 0.1058 0.9722; neighbours 2 Si at 1.77 Å, 2 Sn at 2.26–2.74 Å
N ×8 at 0.4509 0.4256 0.9149; neighbours 1 Si at 1.71 Å, 3 Sn at 2.15–2.38 Å
Volume 224.3 Å³ per formula unit, formation energy -0.59 eV per formula unit